## Crystal structures (calculated, ±0.05 eV per atom)

NaPdN
Space group P6_3mc (No. 186), 6 atoms in the conventional cell
Cell: a = 3.026 Å, c = 10.544 Å
Na ×2 at 0.6667 0.3333 0.7503
Pd ×2 at 0.0000 0.0000 0.4987
N ×2 at 0.3333 0.6667 0.5956
Volume 41.8 Å³ per formula unit, formation energy 1.35 eV per formula unit
Same arrangement of atoms: KGeN

Na3ReN3
Space group P6_3/mmc (No. 194), 14 atoms in the conventional cell
Cell: a = 7.562 Å, c = 4.947 Å
Na ×6 at 0.8300 0.6599 0.2500
Re ×2 at 0.6667 0.3333 0.7500
N ×6 at 0.8037 0.6075 0.7500
Volume 122.6 Å³ per formula unit, formation energy -0.03 eV per formula unit
Same arrangement of atoms: Mn3VN3

NaReN2
Space group Pbca (No. 61), 64 atoms in the conventional cell
Cell: a = 5.812 Å, b = 12.517 Å, c = 12.834 Å
Na ×8 at 0.7664 0.9538 0.9151
Na ×8 at 0.9456 0.2468 0.7803
Re ×8 at 0.2560 0.0094 0.8343
Re ×8 at 0.3033 0.2681 0.9657
N ×8 at 0.6412 0.2662 0.9159
N ×8 at 0.2684 0.4181 0.9469
N ×8 at 0.2604 0.1488 0.8730
N ×8 at 0.9806 0.4767 0.7577
Volume 58.4 Å³ per formula unit, formation energy 0.28 eV per formula unit

Na6ReN4
Space group P4_2/nmc (No. 137), 22 atoms in the conventional cell, origin choice 2
Cell: a = 7.562 Å, c = 5.838 Å
Na ×4 at 0.2500 0.2500 0.4277
Na ×8 at 0.4564 0.9564 0.2500
Re ×2 at 0.7500 0.2500 0.2500
N ×8 at 0.5421 0.2500 0.0802
Volume 166.9 Å³ per formula unit, formation energy -1.29 eV per formula unit
Same arrangement of atoms: Na6WN4, K6WN4, Na6N4S, Na6MoN4

NaRuN
Space group P6_3mc (No. 186), 6 atoms in the conventional cell
Cell: a = 3.207 Å, c = 9.838 Å
Na ×2 at 0.6667 0.3333 0.7618
Ru ×2 at 0.0000 0.0000 0.5173
N ×2 at 0.3333 0.6667 0.5656
Volume 43.8 Å³ per formula unit, formation energy 0.57 eV per formula unit

Na3RuN2
Space group Cc (No. 9), 96 atoms in the conventional cell
Cell: a = 15.945 Å, b = 13.240 Å, c = 10.808 Å, β = 132.49 °
Na ×4 at 0.7866 0.7719 0.9689
Na ×4 at 0.6810 0.3345 0.6023
Na ×4 at 0.8635 0.5357 0.7545
Na ×4 at 0.2422 0.6434 0.8297
Na ×4 at 0.5444 0.5595 0.1968
Na ×4 at 0.6684 0.9455 0.0062
Na ×4 at 0.7850 0.4465 0.4454
Na ×4 at 0.3873 0.7264 0.2934
Na ×4 at 0.4413 0.5676 0.7986
Na ×4 at 0.6495 0.8338 0.5733
Na ×4 at 0.5465 0.7098 0.6900
Na ×4 at 0.4730 0.7992 0.1182
Ru ×4 at 0.0372 0.4768 0.6394
Ru ×4 at 0.9488 0.3240 0.8245
Ru ×4 at 0.6190 0.6115 0.5207
Ru ×4 at 0.3487 0.4472 0.9124
N ×4 at 0.0038 0.5784 0.4928
N ×4 at 0.4911 0.5779 0.4872
N ×4 at 0.9897 0.3871 0.7167
N ×4 at 0.5641 0.7063 0.3554
N ×4 at 0.7238 0.6698 0.7338
N ×4 at 0.8427 0.2278 0.7486
N ×4 at 0.6633 0.4926 0.4888
N ×4 at 0.1994 0.4578 0.8012
Volume 105.2 Å³ per formula unit, formation energy 1.10 eV per formula unit